Relaxed crystal structures (calculated, machine-learned potential, ±1.2 kcal/mol per atom)

### Cr3N2O10
Space group P1 (No. 1), 90 atoms in the conventional cell
Cell: a = 11.222 Å, b = 11.249 Å, c = 12.768 Å, α = 90.59 °, β = 90.97 °, γ = 119.68 °
Cr: neighbours 4 to 5 O at 1.56–2.15 Å, 0 to 1 N at 2.21 Å
N: neighbours 0 to 2 O at 1.11–1.29 Å, 0 to 1 Cr at 2.21 Å, 0 to 1 N at 1.10 Å
O: neighbours 0 to 2 Cr at 1.56–2.15 Å, 0 to 1 N at 1.11–1.29 Å
Volume 233.3 Å³ per formula unit, formation energy −316 kcal/mol

### LuCo4B4
Space group P4_2/nmc (No. 137), 18 atoms in the conventional cell, origin choice 2
Cell: a = 4.975 Å, c = 6.918 Å
Lu ×2 at 0.2500 0.7500 0.7500
Co ×8 at 0.5034 0.2500 0.6125
B ×8 at 0.0752 0.2500 0.9077
Volume 85.6 Å³ per formula unit, formation energy −99 kcal/mol
Same arrangement of atoms: GdCo4B4, HoCo4B4, ThRh4B4, TmCo4B4

### LaZn3
Space group P6_3/mmc (No. 194), 8 atoms in the conventional cell
Cell: a = 6.637 Å, c = 4.434 Å
La ×2 at 0.6667 0.3333 0.2500
Zn ×6 at 0.7201 0.8601 0.2500
Volume 84.6 Å³ per formula unit, formation energy −26 kcal/mol

### CCl3
Space group Fmmm (No. 69), 32 atoms in the conventional cell
Cell: a = 8.011 Å, b = 9.469 Å, c = 11.563 Å
C ×8 at 0.5000 0.0000 0.9418
Cl ×16 at 0.0000 0.3472 0.8640
Cl ×8 at 0.3758 0.0000 0.5000
Volume 109.6 Å³ per formula unit, formation energy −10 kcal/mol

Relaxed crystal structures (±5 kJ/mol per atom)

### Li3CoNi3O8
Space group Cc (No. 9), 60 atoms in the conventional cell
Cell: a = 5.651 Å, b = 9.602 Å, c = 9.126 Å, β = 92.13 °
Li ×4 at 0.2514 0.0890 0.9501
Li ×4 at 0.7544 0.0877 0.9458
Li ×4 at 0.5024 0.3370 0.9485
Co ×4 at 0.5029 0.1595 0.4861
Ni ×4 at 0.2524 0.0843 0.2147
Ni ×4 at 0.7449 0.0833 0.2136
Ni ×4 at 0.4982 0.3316 0.2136
O ×4 at 0.2498 0.0760 0.5907
O ×4 at 0.4869 0.0104 0.3472
O ×4 at 0.7627 0.0746 0.5877
O ×4 at 0.4893 0.1665 0.1084
O ×4 at 0.2690 0.2343 0.3503
O ×4 at 0.7175 0.2347 0.3479
O ×4 at 0.5087 0.6671 0.0900
O ×4 at 0.0073 0.0004 0.8153
Volume 123.7 Å³ per formula unit, formation energy -2044 kJ/mol

---

### Ce3GaBr3
Space group Pm-3m (No. 221), 7 atoms in the conventional cell
Cell: a = 6.007 Å
Ce ×3 at 0.0000 0.5000 0.5000
Ga ×1 at 0.5000 0.5000 0.5000
Br ×3 at 0.0000 0.5000 0.0000
Volume 216.8 Å³ per formula unit, formation energy -1020 kJ/mol
Same arrangement of atoms: Pt3Cl3F

---

### GdRuB4
Space group Pbam (No. 55), 24 atoms in the conventional cell
Cell: a = 5.964 Å, b = 11.544 Å, c = 3.558 Å
Gd ×4 at 0.1280 0.3499 0.0000
B ×4 at 0.2868 0.1849 0.5000
B ×4 at 0.3626 0.0306 0.5000
B ×4 at 0.3884 0.4537 0.5000
B ×4 at 0.4754 0.3092 0.5000
Ru ×4 at 0.1389 0.0919 0.0000
Volume 61.2 Å³ per formula unit, formation energy -369 kJ/mol

---

### LiBi3Br2O4
Space group Cmcm (No. 63), 40 atoms in the conventional cell
Cell: a = 5.459 Å, b = 12.453 Å, c = 10.895 Å
Li ×4 at 0.0000 0.2920 0.2500
Bi ×4 at 0.5000 0.1506 0.2500
Bi ×8 at 0.0000 0.1591 0.5063
Br ×4 at 0.0000 0.0015 0.2500
Br ×4 at 0.0000 0.5000 0.5000
O ×16 at 0.7460 0.2433 0.3767
Volume 185.2 Å³ per formula unit, formation energy -1315 kJ/mol

---

### PrZr3F15
Space group P-1 (No. 2), 76 atoms in the conventional cell
Cell: a = 8.141 Å, b = 8.163 Å, c = 16.336 Å, α = 100.05 °, β = 100.05 °, γ = 99.80 °
Pr ×2 at 0.8227 0.6753 0.1258
Pr ×2 at 0.3168 0.7524 0.5870
Zr ×2 at 0.3262 0.7585 0.0876
Zr ×2 at 0.2579 0.8215 0.3360
Zr ×2 at 0.7585 0.7492 0.3799
Zr ×2 at 0.2454 0.8261 0.8408
Zr ×2 at 0.8194 0.6766 0.6293
Zr ×2 at 0.7450 0.7467 0.8738
F ×2 at 0.5409 0.9614 0.1170
F ×2 at 0.8567 0.9691 0.1625
F ×2 at 0.8004 0.0005 0.3964
F ×2 at 0.3509 0.8044 0.2188
F ×2 at 0.0549 0.7624 0.2390
F ×2 at 0.5433 0.9805 0.6418
F ×2 at 0.0714 0.6970 0.0729
F ×2 at 0.3218 0.8634 0.4633
F ×2 at 0.8384 0.9438 0.6555
F ×2 at 0.7632 0.0015 0.8832
F ×2 at 0.5307 0.6496 0.0945
F ×2 at 0.7227 0.7323 0.2548
F ×2 at 0.5000 0.7254 0.3617
F ×2 at 0.3400 0.8308 0.7367
F ×2 at 0.0265 0.7465 0.7327
F ×2 at 0.0269 0.6805 0.5777
F ×2 at 0.7668 0.7694 0.5052
F ×2 at 0.0137 0.7709 0.3886
F ×2 at 0.3096 0.8535 0.9738
F ×2 at 0.1958 0.5540 0.3217
F ×2 at 0.2673 0.5013 0.1366
F ×2 at 0.5644 0.6463 0.5966
F ×2 at 0.7199 0.7253 0.7472
F ×2 at 0.4908 0.7257 0.8640
F ×2 at 0.7421 0.4445 0.0129
F ×2 at 0.2470 0.5300 0.4705
F ×2 at 0.7693 0.7859 0.9988
F ×2 at 0.0012 0.7787 0.8887
F ×2 at 0.7351 0.4985 0.3588
F ×2 at 0.8191 0.4278 0.1783
Volume 257.4 Å³ per formula unit, formation energy -7426 kJ/mol

---

### TaCuAl
Space group Amm2 (No. 38), 24 atoms in the conventional cell
Cell: a = 7.898 Å, b = 5.021 Å, c = 8.691 Å
Ta ×4 at 0.3140 0.0000 0.6647
Ta ×4 at 0.1832 0.0000 0.3330
Al ×2 at 0.5000 0.0000 0.1694
Al ×4 at 0.5000 0.7548 0.4139
Al ×2 at 0.0000 0.0000 0.8316
Cu ×4 at 0.0000 0.2438 0.5871
Cu ×4 at 0.2500 0.0000 0.0009
Volume 43.1 Å³ per formula unit, formation energy -70 kJ/mol

---

### Na3H3SiO5
Space group P2_1/c (No. 14), 48 atoms in the conventional cell
Cell: a = 7.820 Å, b = 5.932 Å, c = 11.107 Å, β = 105.35 °
Na ×4 at 0.7475 0.0107 0.3337
Na ×4 at 0.9006 0.3063 0.5682
Na ×4 at 0.4790 0.7563 0.4397
Si ×4 at 0.1910 0.2093 0.3646
H ×4 at 0.0729 0.9010 0.1672
H ×4 at 0.4880 0.3820 0.3266
H ×4 at 0.6583 0.4714 0.2846
O ×4 at 0.9880 0.2705 0.3837
O ×4 at 0.2697 0.0129 0.4633
O ×4 at 0.3104 0.4374 0.3922
O ×4 at 0.1637 0.1395 0.2193
O ×4 at 0.5711 0.3471 0.2762
Volume 124.2 Å³ per formula unit, formation energy -2327 kJ/mol

---

### Tm2H16S3O20
Space group C2/c (No. 15), 164 atoms in the conventional cell
Cell: a = 13.309 Å, b = 6.627 Å, c = 17.998 Å, β = 101.99 °
Tm ×8 at 0.8332 0.9790 0.1070
H ×8 at 0.6443 0.1410 0.0151
H ×8 at 0.6260 0.9092 0.0110
H ×8 at 0.5120 0.3315 0.0432
H ×8 at 0.9937 0.6790 0.1046
H ×8 at 0.7727 0.9789 0.2531
H ×8 at 0.6707 0.0433 0.1963
H ×8 at 0.5520 0.5993 0.1488
H ×8 at 0.9908 0.2984 0.1577
S ×8 at 0.7814 0.0281 0.9106
S ×4 at 0.0000 0.6802 0.2500
O ×8 at 0.8375 0.0361 0.8493
O ×8 at 0.7391 0.8277 0.9184
O ×8 at 0.8541 0.0754 0.9839
O ×8 at 0.6980 0.1771 0.8981
O ×8 at 0.5345 0.0527 0.1928
O ×8 at 0.9145 0.8076 0.2120
O ×8 at 0.6590 0.0169 0.0439
O ×8 at 0.9581 0.7655 0.0631
O ×8 at 0.7429 0.0106 0.2003
O ×8 at 0.9839 0.1612 0.1380
Volume 388.2 Å³ per formula unit, formation energy -6650 kJ/mol